# Mixtures of solids and their lowest-energy products at 0 K (calculated)

TmCl3 + AcCl3: no products of lower energy found
YN + Ta3N5: no products of lower energy found
AgBr + CuBr2: no products of lower energy found
3 Cs2S + 6 Lu2S3 -> CsLu7S11 + 5 CsLuS2   -127 ± 20 kcal/mol

PI3 + HoI3: no products of lower energy found
4 PdS + 2 Pu -> Pd4S + Pu2S3   -8.42 ± 0.9 eV

DyI3 + AcI3: no products of lower energy found
Tb2Te3 + Pr2Te3: no products of lower energy found
AcBr3 + LiBr: no products of lower energy found
3 IrSe2 + 4 Lu → 3 Ir + 2 Lu2Se3   -408 ± 11 kcal/mol
MoSe2 + Li2Se: no products of lower energy found
Ho2O3 + Ga: no products of lower energy found

2 Hg2I2 + Th = 4 Hg + ThI4   -440 ± 17 kJ/mol
3 PbO + 2 Sc = 3 Pb + Sc2O3   -1270 ± 15 kJ/mol
GeBr4 + SiBr4: no products of lower energy found
CeTe2 + Rb2Te = RbTe + RbCeTe2   -48 ± 17 kJ/mol
2 GaN + 3 Mg = 2 Ga + Mg3N2   -174 ± 60 kJ/mol
Ho2S3 + 3 CuS = CuS2 + 2 CuHoS2   -3 ± 20 kJ/mol
3 CoF2 + 2 La = 3 Co + 2 LaF3   -1430 ± 20 kJ/mol
CdCl2 + Cr = Cd + CrCl2   -9 ± 8 kJ/mol